Relaxed crystal structures (computed, from a machine-learned potential, ±0.03 eV per atom)

Na4WO4
Space group I4/m (No. 87), 18 atoms in the conventional cell
Cell: a = 7.083 Å, c = 4.834 Å
Na ×8 at 0.6974 0.0900 0.5000; neighbours 5 O at 2.27–2.52 Å
W ×2 at 0.0000 0.0000 0.0000; neighbours 4 O at 1.89 Å
O ×8 at 0.7469 0.0825 0.0000; neighbours 1 W at 1.89 Å, 5 Na at 2.27–2.52 Å
Volume 121.3 Å³ per formula unit, formation energy −16.98 eV per formula unit

Na8W19O57
Space group P1 (No. 1), 84 atoms in the conventional cell
Cell: a = 3.845 Å, b = 3.845 Å, c = 72.237 Å, α = 89.95 °, β = 89.96 °, γ = 89.96 °
Na: neighbours 12 O at 2.57–2.86 Å
W: neighbours 6 O at 1.76–2.10 Å
O: neighbours 2 W at 1.76–2.10 Å, 0 to 4 Na at 2.57–2.86 Å
Volume 1068.1 Å³ per formula unit, formation energy −186.68 eV per formula unit

Na5W13O39
Space group P-1 (No. 2), 57 atoms in the conventional cell
Cell: a = 8.528 Å, b = 9.340 Å, c = 9.341 Å, α = 99.58 °, β = 100.52 °, γ = 90.01 °
Na ×2 at 0.6520 0.9610 0.2694; neighbours 12 O at 2.66–2.71 Å
Na ×2 at 0.8038 0.4231 0.0393; neighbours 12 O at 2.67–2.70 Å
Na ×1 at 0.5000 0.5000 0.5000; neighbours 12 O at 2.67–2.70 Å
W ×2 at 0.6187 0.8483 0.5801; neighbours 6 O at 1.88–1.94 Å
W ×2 at 0.8480 0.5411 0.7306; neighbours 6 O at 1.89–1.93 Å
W ×2 at 0.6945 0.0762 0.9634; neighbours 6 O at 1.89–1.93 Å
W ×1 at 0.0000 0.0000 0.5000; neighbours 6 O at 1.91 Å
W ×2 at 0.7706 0.3073 0.3500; neighbours 6 O at 1.88–1.93 Å
W ×2 at 0.9251 0.7711 0.1175; neighbours 6 O at 1.88–1.93 Å
W ×2 at 0.4618 0.3842 0.8064; neighbours 6 O at 1.90–1.92 Å
O ×2 at 0.6512 0.9626 0.7694; neighbours 2 W at 1.88–1.91 Å, 1 Na at 2.66 Å
O ×2 at 0.6541 0.4615 0.7692; neighbours 2 W at 1.90–1.93 Å, 2 Na at 2.69 Å
O ×2 at 0.8063 0.9235 0.5360; neighbours 2 W at 1.89–1.91 Å, 1 Na at 2.67 Å
O ×2 at 0.8064 0.9237 0.0413; neighbours 2 W at 1.89–1.91 Å, 1 Na at 2.68 Å
O ×2 at 0.8050 0.4243 0.5386; neighbours 2 W at 1.89–1.91 Å, 1 Na at 2.67 Å
O ×2 at 0.6534 0.4618 0.2698; neighbours 2 W at 1.90–1.93 Å, 2 Na at 2.68 Å
O ×2 at 0.7288 0.6908 0.6526; neighbours 2 W at 1.89 Å, 1 Na at 2.67 Å
O ×2 at 0.1176 0.8478 0.5783; neighbours 2 W at 1.88–1.91 Å, 1 Na at 2.68 Å
O ×2 at 0.2692 0.8074 0.8456; neighbours 2 W at 1.90–1.93 Å, 2 Na at 2.68–2.71 Å
O ×2 at 0.0410 0.1147 0.6926; neighbours 2 W at 1.88–1.91 Å, 1 Na at 2.69 Å
O ×2 at 0.9624 0.3872 0.8114; neighbours 2 W at 1.91 Å, 2 Na at 2.69 Å
O ×2 at 0.2692 0.3078 0.8458; neighbours 2 W at 1.91 Å, 2 Na at 2.68 Å
O ×2 at 0.4232 0.7695 0.6151; neighbours 2 W at 1.90–1.93 Å, 2 Na at 2.69 Å
O ×2 at 0.0402 0.6153 0.6948; neighbours 2 W at 1.89–1.91 Å, 1 Na at 2.67 Å
O ×2 at 0.8839 0.1565 0.9244; neighbours 2 W at 1.89 Å, 1 Na at 2.68 Å
O ×2 at 0.4230 0.7691 0.1152; neighbours 2 W at 1.91–1.93 Å, 2 Na at 2.68 Å
O ×1 at 0.5000 0.0000 0.5000; neighbours 2 W at 1.92 Å, 2 Na at 2.69 Å
O ×2 at 0.4230 0.2690 0.6153; neighbours 2 W at 1.90–1.94 Å, 2 Na at 2.68 Å
O ×2 at 0.1133 0.3487 0.0753; neighbours 2 W at 1.90–1.93 Å, 2 Na at 2.69–2.70 Å
O ×1 at 0.5000 0.0000 0.0000; neighbours 2 W at 1.91 Å, 2 Na at 2.69 Å
O ×1 at 0.5000 0.5000 0.0000; neighbours 2 W at 1.92 Å, 2 Na at 2.67 Å
Volume 720.9 Å³ per formula unit, formation energy −127.20 eV per formula unit